Crystal structures (calculated, ±3 kJ/mol per atom)

### MgCr2Sb2O8
Space group Cm (No. 8), 26 atoms in the conventional cell
Cell: a = 9.262 Å, b = 6.471 Å, c = 6.686 Å, β = 133.22 °
Mg ×2 at 0.3006 0.5000 0.0319; neighbours 6 O at 1.95–2.13 Å
Cr ×4 at 0.5070 0.2277 0.5148; neighbours 6 O at 1.90–2.22 Å
Sb ×2 at 0.0641 0.0000 0.9511; neighbours 4 O at 1.98–2.31 Å
Sb ×2 at 0.0038 0.5000 0.0523; neighbours 6 O at 1.96–2.08 Å
O ×4 at 0.9877 0.7488 0.2034; neighbours 1 Sb at 1.96 Å, 1 Cr at 1.97 Å, 1 Mg at 2.06 Å
O ×4 at 0.5488 0.1876 0.8539; neighbours 1 Cr at 2.04 Å, 2 Sb at 2.04–2.10 Å, 1 Mg at 2.13 Å
O ×2 at 0.1829 0.5000 0.6533; neighbours 2 Cr at 1.90 Å, 1 Mg at 1.95 Å
O ×2 at 0.1959 0.0000 0.7577; neighbours 2 Sb at 2.08–2.31 Å, 2 Cr at 2.22 Å
O ×2 at 0.3243 0.0000 0.3336; neighbours 2 Cr at 1.92 Å, 1 Sb at 1.98 Å
O ×2 at 0.3115 0.5000 0.3437; neighbours 1 Mg at 2.02 Å, 1 Sb at 2.08 Å, 2 Cr at 2.20 Å
Volume 146.0 Å³ per formula unit, formation energy -2404 kJ/mol

### LiVSi3O8
Space group P-1 (No. 2), 26 atoms in the conventional cell
Cell: a = 6.882 Å, b = 7.177 Å, c = 7.839 Å, α = 114.18 °, β = 111.75 °, γ = 96.51 °
Li ×2 at 0.1012 0.2663 0.3152; neighbours 4 O at 1.91–2.10 Å
V ×2 at 0.7842 0.1181 0.8277; neighbours 5 O at 1.86–2.54 Å
Si ×2 at 0.7123 0.4328 0.2168; neighbours 4 O at 1.60–1.64 Å
Si ×2 at 0.6223 0.2238 0.4454; neighbours 4 O at 1.58–1.65 Å
Si ×2 at 0.7396 0.8239 0.1734; neighbours 4 O at 1.59–1.63 Å
O ×2 at 0.8459 0.2979 0.1118; neighbours 1 Si at 1.60 Å, 1 V at 1.90 Å, 1 Li at 2.00 Å
O ×2 at 0.6252 0.9914 0.2807; neighbours 2 Si at 1.63–1.65 Å, 1 V at 2.54 Å
O ×2 at 0.4514 0.3412 0.0632; neighbours 2 Si at 1.61 Å
O ×2 at 0.3603 0.1842 0.3424; neighbours 1 Si at 1.61 Å, 1 Li at 1.91 Å, 1 V at 1.91 Å
O ×2 at 0.9485 0.9417 0.1718; neighbours 1 Si at 1.59 Å, 1 V at 1.94 Å, 1 Li at 2.05 Å
O ×2 at 0.7536 0.4181 0.4306; neighbours 2 Si at 1.64 Å, 1 Li at 2.10 Å
O ×2 at 0.8006 0.6872 0.2976; neighbours 2 Si at 1.62 Å
O ×2 at 0.7318 0.2698 0.6810; neighbours 1 Si at 1.58 Å, 1 V at 1.86 Å
Volume 155.8 Å³ per formula unit, formation energy -3659 kJ/mol

### AgTa2F12
Space group P-1 (No. 2), 15 atoms in the conventional cell
Cell: a = 5.076 Å, b = 5.492 Å, c = 8.945 Å, α = 76.16 °, β = 87.92 °, γ = 63.93 °
Ta ×2 at 0.2271 0.5189 0.7234; neighbours 6 F at 1.84–2.01 Å
Ag ×1 at 0.0000 0.0000 0.0000; neighbours 6 F at 2.08–2.45 Å
F ×2 at 0.1742 0.2598 0.2766; neighbours 1 Ta at 1.86 Å
F ×2 at 0.8101 0.7296 0.0797; neighbours 1 Ta at 2.01 Å, 1 Ag at 2.08 Å
F ×2 at 0.2887 0.7433 0.5517; neighbours 1 Ta at 1.84 Å
F ×2 at 0.1890 0.2775 0.6235; neighbours 1 Ta at 1.84 Å
F ×2 at 0.6366 0.2964 0.7813; neighbours 1 Ta at 1.90 Å, 1 Ag at 2.45 Å
F ×2 at 0.2633 0.7363 0.8642; neighbours 1 Ta at 1.99 Å, 1 Ag at 2.09 Å
Volume 216.8 Å³ per formula unit, formation energy -4206 kJ/mol